Crystal structures (calculated, from a machine-learned potential, ±1.5 kcal/mol per atom)

### Li8NbS6
Space group Cm (No. 8), 60 atoms in the conventional cell
Cell: a = 6.885 Å, b = 11.930 Å, c = 13.276 Å, β = 90.46 °
Li ×4 at 0.6615 0.3394 0.7656; neighbours 4 S at 2.43–2.52 Å
Li ×4 at 0.6880 0.3107 0.1316; neighbours 4 S at 2.42–2.68 Å
Li ×4 at 0.8086 0.1898 0.6326; neighbours 4 S at 2.41–2.67 Å
Li ×4 at 0.8397 0.1616 0.2650; neighbours 4 S at 2.42–2.51 Å
Li ×4 at 0.0038 0.3351 0.3996; neighbours 4 S at 2.42–2.45 Å
Li ×4 at 0.0024 0.3315 0.8995; neighbours 4 S at 2.42–2.45 Å
Li ×2 at 0.8221 0.5000 0.2657; neighbours 4 S at 2.43–2.53 Å
Li ×2 at 0.3759 0.0000 0.6310; neighbours 4 S at 2.43–2.69 Å
Li ×2 at 0.1193 0.5000 0.1330; neighbours 4 S at 2.42–2.66 Å
Li ×2 at 0.6757 0.0000 0.7647; neighbours 4 S at 2.42–2.51 Å
Nb ×2 at 0.9976 0.0000 0.9967; neighbours 4 S at 2.31–2.38 Å
Nb ×2 at 0.9980 0.0000 0.4967; neighbours 4 S at 2.32–2.38 Å
S ×4 at 0.6665 0.3396 0.9501; neighbours 1 Nb at 2.33 Å, 4 Li at 2.42–2.45 Å
S ×4 at 0.8419 0.1645 0.4507; neighbours 1 Nb at 2.32 Å, 4 Li at 2.42–2.46 Å
S ×4 at 0.0001 0.3332 0.2151; neighbours 7 Li at 2.42–2.45 Å
S ×2 at 0.4969 0.5000 0.1760; neighbours 1 Nb at 2.38 Å, 6 Li at 2.51–2.68 Å
S ×2 at 0.9960 0.0000 0.6760; neighbours 1 Nb at 2.38 Å, 6 Li at 2.51–2.69 Å
S ×4 at 0.9991 0.3335 0.7151; neighbours 7 Li at 2.41–2.45 Å
S ×2 at 0.8234 0.5000 0.4497; neighbours 1 Nb at 2.33 Å, 4 Li at 2.42–2.44 Å
S ×2 at 0.6729 0.0000 0.9508; neighbours 1 Nb at 2.31 Å, 4 Li at 2.42–2.47 Å
Volume 272.6 Å³ per formula unit, formation energy -470 kcal/mol

### V3F10
Space group Pmc2_1 (No. 26), 26 atoms in the conventional cell
Cell: a = 3.844 Å, b = 5.650 Å, c = 15.384 Å
V ×2 at 0.5000 0.9278 0.0020; neighbours 7 F at 1.84–1.97 Å
V ×2 at 0.5000 0.9619 0.7049; neighbours 6 F at 1.90–1.96 Å
V ×2 at 0.5000 0.4935 0.8614; neighbours 7 F at 1.92–2.04 Å
F ×2 at 0.5000 0.2079 0.9410; neighbours 2 V at 1.84–2.03 Å
F ×2 at 0.5000 0.2218 0.7830; neighbours 2 V at 1.90–1.95 Å
F ×2 at 0.5000 0.6427 0.7460; neighbours 2 V at 1.91–1.97 Å
F ×2 at 0.5000 0.8213 0.5898; neighbours 2 V at 1.94–1.96 Å
F ×2 at 0.5000 0.6002 0.9881; neighbours 2 V at 1.86–2.04 Å
F ×2 at 0.0000 0.9601 0.7088; neighbours 2 V at 1.92 Å
F ×2 at 0.0000 0.4937 0.8646; neighbours 2 V at 1.92 Å
F ×2 at 0.0000 0.0722 0.5023; neighbours 2 V at 1.92 Å
F ×2 at 0.5000 0.8431 0.8775; neighbours 2 V at 1.97–1.99 Å
F ×2 at 0.5000 0.2110 0.6165; neighbours 2 V at 1.93–1.96 Å
Volume 167.0 Å³ per formula unit, formation energy -887 kcal/mol

### K3HS3O11
Space group P2_1/c (No. 14), 72 atoms in the conventional cell
Cell: a = 13.083 Å, b = 8.137 Å, c = 9.598 Å, β = 97.16 °
K ×4 at 0.3305 0.6400 0.2898; neighbours 9 O at 2.70–3.06 Å
K ×4 at 0.3102 0.1141 0.1470; neighbours 9 O at 2.68–2.97 Å
K ×4 at 0.0619 0.4218 0.2688; neighbours 9 O at 2.65–3.00 Å
H ×4 at 0.4944 0.4082 0.0992; neighbours 1 O at 1.00 Å
S ×4 at 0.4872 0.2491 0.9186; neighbours 4 O at 1.44–1.57 Å
S ×4 at 0.1012 0.7719 0.0113; neighbours 4 O at 1.44–1.64 Å
S ×4 at 0.2078 0.4725 0.9465; neighbours 4 O at 1.44–1.64 Å
O ×4 at 0.4852 0.2886 0.0788; neighbours 1 H at 1.00 Å, 1 S at 1.57 Å, 2 K at 2.84 Å
O ×4 at 0.4965 0.4066 0.8484; neighbours 1 S at 1.46 Å, 2 K at 2.79–2.92 Å
O ×4 at 0.3898 0.1691 0.8745; neighbours 1 S at 1.45 Å, 3 K at 2.73–2.97 Å
O ×4 at 0.5761 0.1458 0.9116; neighbours 1 S at 1.44 Å, 3 K at 2.68–2.98 Å
O ×4 at 0.1825 0.8747 0.9707; neighbours 1 S at 1.44 Å, 3 K at 2.76–2.96 Å
O ×4 at 0.9992 0.8212 0.9523; neighbours 1 S at 1.44 Å, 3 K at 2.92–3.00 Å
O ×4 at 0.1125 0.7333 0.1591; neighbours 1 S at 1.44 Å, 3 K at 2.85–3.06 Å
O ×4 at 0.1079 0.5953 0.9317; neighbours 2 S at 1.64 Å, 1 K at 2.76 Å
O ×4 at 0.2231 0.4246 0.0927; neighbours 1 S at 1.45 Å, 3 K at 2.79–2.86 Å
O ×4 at 0.1692 0.3449 0.8505; neighbours 1 S at 1.44 Å, 2 K at 2.65–2.87 Å
O ×4 at 0.2913 0.5657 0.9022; neighbours 1 S at 1.44 Å, 2 K at 2.70–2.89 Å
Volume 253.4 Å³ per formula unit, formation energy -768 kcal/mol

### ThSc2Rh12B12
Space group P-4m2 (No. 115), 54 atoms in the conventional cell
Cell: a = 5.277 Å, c = 22.096 Å
Th ×2 at 0.0000 0.0000 0.8320; neighbours 12 Rh at 2.98–3.17 Å, 12 B at 2.99–3.16 Å
Sc ×2 at 0.5000 0.5000 0.3347; neighbours 12 Rh at 2.85–3.15 Å, 12 B at 2.98–3.12 Å
Sc ×1 at 0.5000 0.5000 0.0000; neighbours 12 Rh at 2.89–3.13 Å, 12 B at 3.00–3.15 Å
Sc ×1 at 0.0000 0.0000 0.5000; neighbours 12 Rh at 2.86–3.14 Å, 12 B at 2.98–3.07 Å
B ×4 at 0.3284 0.0000 0.3852; neighbours 1 B at 1.81 Å, 5 Rh at 2.17 Å, 3 Sc at 3.00–3.07 Å
B ×4 at 0.3291 0.0000 0.7123; neighbours 1 B at 1.80 Å, 5 Rh at 2.18 Å, 2 Sc at 2.98 Å, 1 Th at 3.16 Å
B ×4 at 0.3291 0.0000 0.0496; neighbours 1 B at 1.80 Å, 5 Rh at 2.18 Å, 2 Sc at 3.00 Å, 1 Th at 3.14 Å
B ×4 at 0.5000 0.8291 0.5479; neighbours 1 B at 1.80 Å, 5 Rh at 2.18 Å, 3 Sc at 2.98–3.12 Å
B ×4 at 0.5000 0.8328 0.8818; neighbours 1 B at 1.76 Å, 5 Rh at 2.19–2.30 Å, 2 Th at 2.99 Å, 1 Sc at 3.15 Å
B ×4 at 0.5000 0.8321 0.2180; neighbours 1 B at 1.77 Å, 5 Rh at 2.19–2.28 Å, 2 Th at 2.99 Å, 1 Sc at 3.12 Å
Rh ×4 at 0.7490 0.0000 0.2887; neighbours 5 B at 2.17–2.22 Å, 6 Rh at 2.63–3.04 Å, 1 Th at 2.98 Å, 2 Sc at 3.12 Å
Rh ×4 at 0.7511 0.0000 0.6151; neighbours 5 B at 2.17–2.19 Å, 6 Rh at 2.63–3.02 Å, 3 Sc at 2.86–3.15 Å
Rh ×4 at 0.7487 0.0000 0.9526; neighbours 5 B at 2.18–2.23 Å, 6 Rh at 2.62–3.05 Å, 1 Th at 2.98 Å, 2 Sc at 3.13 Å
Rh ×4 at 0.5000 0.2515 0.4513; neighbours 5 B at 2.17 Å, 6 Rh at 2.62–3.02 Å, 3 Sc at 2.89–3.14 Å
Rh ×4 at 0.5000 0.2522 0.7799; neighbours 5 B at 2.19–2.30 Å, 6 Rh at 2.62–3.04 Å, 1 Sc at 2.85 Å, 2 Th at 3.17 Å
Rh ×4 at 0.5000 0.2525 0.1167; neighbours 5 B at 2.19–2.28 Å, 6 Rh at 2.61–3.05 Å, 1 Sc at 2.89 Å, 2 Th at 3.17 Å
Volume 307.7 Å³ per formula unit, formation energy -335 kcal/mol

### Na4Ge2Te5
Space group P-1 (No. 2), 22 atoms in the conventional cell
Cell: a = 7.845 Å, b = 9.540 Å, c = 10.593 Å, α = 68.47 °, β = 70.77 °, γ = 67.91 °
Na ×2 at 0.2702 0.4406 0.4259; neighbours 6 Te at 3.16–3.64 Å, 2 Na at 3.88–4.13 Å
Na ×2 at 0.8726 0.3672 0.1906; neighbours 6 Te at 3.14–3.53 Å, 1 Na at 4.08 Å
Na ×2 at 0.6796 0.0483 0.5855; neighbours 6 Te at 3.15–3.52 Å, 1 Na at 4.13 Å
Na ×2 at 0.4633 0.7355 0.0195; neighbours 6 Te at 3.11–3.55 Å, 1 Na at 4.08 Å
Ge ×2 at 0.8954 0.7627 0.1444; neighbours 1 Ge at 2.44 Å, 3 Te at 2.55–2.63 Å
Ge ×2 at 0.9154 0.9400 0.2531; neighbours 1 Ge at 2.44 Å, 3 Te at 2.54–2.64 Å
Te ×2 at 0.8095 0.4707 0.8742; neighbours 1 Ge at 2.55 Å, 5 Na at 3.11–3.33 Å
Te ×2 at 0.3965 0.8431 0.7198; neighbours 1 Ge at 2.55 Å, 5 Na at 3.11–3.41 Å
Te ×2 at 0.9872 0.2321 0.5189; neighbours 1 Ge at 2.54 Å, 5 Na at 3.16–3.53 Å
Te ×2 at 0.3971 0.3283 0.7132; neighbours 1 Ge at 2.56 Å, 5 Na at 3.14–3.64 Å
Te ×2 at 0.8035 0.9427 0.9060; neighbours 2 Ge at 2.63 Å, 4 Na at 3.21–3.55 Å
Volume 333.1 Å³ per formula unit, formation energy -178 kcal/mol

### Cu2AuZn
Space group I4/mmm (No. 139), 8 atoms in the conventional cell
Cell: a = 3.784 Å, c = 7.548 Å
Zn ×2 at 0.0000 0.0000 0.0000; neighbours 8 Cu at 2.67 Å, 4 Au at 2.68 Å
Cu ×4 at 0.0000 0.5000 0.7500; neighbours 4 Zn at 2.67 Å, 4 Au at 2.67 Å, 4 Cu at 2.68 Å
Au ×2 at 0.5000 0.5000 0.0000; neighbours 8 Cu at 2.67 Å, 4 Zn at 2.68 Å
Volume 54.0 Å³ per formula unit, formation energy -15 kcal/mol
Same arrangement of atoms: LiCaPb2, Li2AgZn, MgAg2Hg

### TaN2Cl5
Space group P4/mnc (No. 128), 32 atoms in the conventional cell
Cell: a = 6.685 Å, c = 20.585 Å
Ta ×4 at 0.5000 0.5000 0.3556; neighbours 5 Cl at 2.22–2.30 Å, 1 N at 2.97 Å
N ×2 at 0.5000 0.5000 0.5000; neighbours 2 Ta at 2.97 Å
N ×4 at 0.5000 0.0000 0.2500
N ×2 at 0.5000 0.5000 0.0000
Cl ×16 at 0.7776 0.6865 0.3820; neighbours 1 Ta at 2.30 Å
Cl ×4 at 0.5000 0.5000 0.2477; neighbours 1 Ta at 2.22 Å
Volume 230.0 Å³ per formula unit, formation energy 28 kcal/mol

### SnH16C4N3O12
Space group P2_12_12_1 (No. 19), 144 atoms in the conventional cell
Cell: a = 8.004 Å, b = 10.954 Å, c = 16.082 Å
Sn ×4 at 0.0641 0.0395 0.2418; neighbours 6 O at 1.90–2.18 Å
H ×4 at 0.9743 0.0813 0.0146; neighbours 1 O at 0.97 Å
H ×4 at 0.9096 0.0996 0.9240; neighbours 1 O at 0.97 Å
H ×4 at 0.6710 0.9665 0.1668; neighbours 1 O at 0.97 Å
H ×4 at 0.4772 0.9738 0.1679; neighbours 1 O at 0.97 Å
H ×4 at 0.4420 0.0966 0.4264; neighbours 1 N at 1.03 Å
H ×4 at 0.5144 0.2377 0.4145; neighbours 1 N at 1.03 Å
H ×4 at 0.3111 0.2152 0.4398; neighbours 1 N at 1.02 Å
H ×4 at 0.3749 0.1815 0.3453; neighbours 1 N at 1.03 Å
H ×4 at 0.5989 0.3029 0.1571; neighbours 1 N at 1.02 Å
H ×4 at 0.7541 0.2061 0.1652; neighbours 1 N at 1.02 Å
H ×4 at 0.7983 0.3570 0.1415; neighbours 1 N at 1.09 Å
H ×4 at 0.6988 0.2595 0.0717; neighbours 1 N at 1.02 Å
H ×4 at 0.7773 0.0239 0.4604; neighbours 1 N at 1.02 Å
H ×4 at 0.9343 0.0280 0.5258; neighbours 1 N at 1.03 Å
H ×4 at 0.9769 0.0084 0.4192; neighbours 1 N at 1.08 Å
H ×4 at 0.9079 0.1423 0.4578; neighbours 1 N at 1.02 Å
C ×4 at 0.2727 0.2456 0.1861; neighbours 2 O at 1.22–1.29 Å, 1 C at 1.55 Å
C ×4 at 0.1603 0.2174 0.1101; neighbours 2 O at 1.22–1.29 Å, 1 C at 1.55 Å
C ×4 at 0.9905 0.8488 0.1233; neighbours 2 O at 1.22–1.29 Å, 1 C at 1.55 Å
C ×4 at 0.1841 0.8577 0.1255; neighbours 2 O at 1.22–1.29 Å, 1 C at 1.55 Å
N ×4 at 0.4110 0.1832 0.4066; neighbours 4 H at 1.02 Å
N ×4 at 0.7128 0.2805 0.1332; neighbours 4 H at 1.02–1.09 Å
N ×4 at 0.8992 0.0501 0.4663; neighbours 4 H at 1.02–1.08 Å
O ×4 at 0.0892 0.9657 0.3481; neighbours 1 Sn at 1.90 Å
O ×4 at 0.2538 0.1734 0.2485; neighbours 1 C at 1.29 Å, 1 Sn at 2.11 Å
O ×4 at 0.0502 0.1337 0.1225; neighbours 1 C at 1.29 Å, 1 Sn at 2.18 Å
O ×4 at 0.3726 0.3300 0.1829; neighbours 1 C at 1.22 Å
O ×4 at 0.1846 0.2720 0.0450; neighbours 1 C at 1.22 Å
O ×4 at 0.8744 0.1562 0.2662; neighbours 1 Sn at 2.02 Å
O ×4 at 0.9126 0.9169 0.1760; neighbours 1 C at 1.29 Å, 1 Sn at 2.10 Å
O ×4 at 0.2448 0.9327 0.1791; neighbours 1 C at 1.29 Å, 1 Sn at 2.12 Å
O ×4 at 0.9249 0.7806 0.0730; neighbours 1 C at 1.22 Å
O ×4 at 0.2660 0.7960 0.0768; neighbours 1 C at 1.22 Å
O ×4 at 0.9526 0.0389 0.9627; neighbours 2 H at 0.97 Å
O ×4 at 0.5759 0.0043 0.1400; neighbours 2 H at 0.97 Å
Volume 352.5 Å³ per formula unit, formation energy -746 kcal/mol